## Relaxed crystal structures (calculated, ±1.2 kcal/mol per atom)

### Mg6HfCr
Space group Amm2 (No. 38), 16 atoms in the conventional cell
Cell: a = 4.935 Å, b = 6.184 Å, c = 11.050 Å
Hf ×2 at 0.0000 0.5000 0.1821; neighbours 2 Cr at 2.90 Å, 10 Mg at 3.06–3.27 Å
Mg ×4 at 0.5000 0.7438 0.0795; neighbours 8 Mg at 3.02–3.17 Å, 2 Cr at 3.06–3.27 Å, 2 Hf at 3.11 Å
Mg ×2 at 0.5000 0.0000 0.3279; neighbours 10 Mg at 3.05–3.17 Å, 2 Cr at 3.09 Å
Mg ×4 at 0.0000 0.2562 0.4228; neighbours 8 Mg at 3.02–3.25 Å, 2 Hf at 3.06–3.27 Å, 2 Cr at 3.11 Å
Mg ×2 at 0.0000 0.0000 0.1656; neighbours 10 Mg at 3.05–3.25 Å, 2 Hf at 3.10 Å
Cr ×2 at 0.5000 0.5000 0.3204; neighbours 2 Hf at 2.90 Å, 10 Mg at 3.06–3.27 Å
Volume 168.6 Å³ per formula unit, formation energy 36 kcal/mol

---

### Mg14HfCr
Space group P-6m2 (No. 187), 16 atoms in the conventional cell
Cell: a = 6.339 Å, c = 10.070 Å
Hf ×1 at 0.6667 0.3333 0.5000; neighbours 12 Mg at 3.10–3.17 Å
Mg ×3 at 0.6653 0.8327 0.0000; neighbours 10 Mg at 3.11–3.18 Å, 2 Cr at 3.17 Å
Mg ×3 at 0.6742 0.8371 0.5000; neighbours 10 Mg at 3.08–3.24 Å, 2 Hf at 3.17 Å
Mg ×6 at 0.8282 0.1718 0.2478; neighbours 1 Cr at 3.06 Å, 10 Mg at 3.07–3.27 Å, 1 Hf at 3.10 Å
Mg ×2 at 0.3333 0.6667 0.2568; neighbours 12 Mg at 3.08–3.17 Å
Cr ×1 at 0.6667 0.3333 0.0000; neighbours 12 Mg at 3.06–3.17 Å
Volume 350.4 Å³ per formula unit, formation energy 39 kcal/mol

---

### Mg14HfCr
Space group Amm2 (No. 38), 32 atoms in the conventional cell
Cell: a = 10.130 Å, b = 6.251 Å, c = 11.044 Å
Hf ×2 at 0.5000 0.0000 0.6718; neighbours 10 Mg at 3.07–3.20 Å, 2 Cr at 3.13 Å
Mg ×2 at 0.0000 0.5000 0.6671; neighbours 12 Mg at 3.13–3.19 Å
Mg ×2 at 0.0000 0.0000 0.6662; neighbours 12 Mg at 3.11–3.19 Å
Mg ×4 at 0.5000 0.7445 0.4211; neighbours 8 Mg at 3.05–3.19 Å, 2 Cr at 3.10–3.25 Å, 2 Hf at 3.15–3.20 Å
Mg ×4 at 0.0000 0.7518 0.4170; neighbours 12 Mg at 3.10–3.22 Å
Mg ×8 at 0.2570 0.7507 0.5844; neighbours 1 Cr at 3.05 Å, 10 Mg at 3.05–3.23 Å, 1 Hf at 3.07 Å
Mg ×4 at 0.2614 0.0000 0.3278; neighbours 1 Cr at 3.01 Å, 11 Mg at 3.08–3.23 Å
Mg ×4 at 0.2501 0.5000 0.3302; neighbours 1 Hf at 3.08 Å, 11 Mg at 3.11–3.22 Å
Cr ×2 at 0.5000 0.5000 0.6651; neighbours 10 Mg at 3.01–3.25 Å, 2 Hf at 3.13 Å
Volume 349.7 Å³ per formula unit, formation energy 37 kcal/mol